# Relaxed crystal structures (calculated, ±0.03 eV per atom)

Hf2N2O
Space group P1 (No. 1), 40 atoms in the conventional cell
Cell: a = 8.693 Å, b = 8.695 Å, c = 8.699 Å, α = 109.60 °, β = 109.39 °, γ = 109.39 °
Hf ×1 at 0.7861 0.0320 0.2558
Hf ×1 at 0.0060 0.9958 0.0069
Hf ×1 at 0.5095 0.5039 0.0120
Hf ×1 at 0.5032 0.9897 0.4979
Hf ×1 at 0.9596 0.2447 0.7099
Hf ×1 at 0.5377 0.7503 0.7875
Hf ×1 at 0.2581 0.7213 0.9690
Hf ×1 at 0.2362 0.2124 0.4546
Hf ×1 at 0.2855 0.5401 0.2567
Hf ×1 at 0.7175 0.4687 0.7544
Hf ×1 at 0.7464 0.7784 0.5314
Hf ×1 at 0.7474 0.2889 0.0264
Hf ×1 at 0.0090 0.5085 0.4965
Hf ×1 at 0.4584 0.2496 0.2088
Hf ×1 at 0.0317 0.7460 0.2812
Hf ×1 at 0.2182 0.9594 0.7525
N ×1 at 0.0487 0.2788 0.5164
N ×1 at 0.7396 0.2277 0.7714
N ×1 at 0.5333 0.7712 0.0435
N ×1 at 0.2268 0.2713 0.2389
N ×1 at 0.7745 0.7276 0.7631
N ×1 at 0.0278 0.4820 0.2578
N ×1 at 0.7293 0.9884 0.4567
N ×1 at 0.4649 0.2271 0.9522
N ×1 at 0.2342 0.9636 0.0068
N ×1 at 0.2622 0.7736 0.2271
N ×1 at 0.7707 0.5479 0.0308
N ×1 at 0.4854 0.7630 0.5369
N ×1 at 0.9866 0.9554 0.2274
N ×1 at 0.2714 0.7356 0.7239
N ×1 at 0.5435 0.5336 0.2705
N ×1 at 0.9590 0.7335 0.4922
O ×1 at 0.4558 0.4628 0.7241
O ×1 at 0.0141 0.0538 0.7796
O ×1 at 0.7226 0.2572 0.2749
O ×1 at 0.5133 0.2423 0.4678
O ×1 at 0.2244 0.4513 0.9604
O ×1 at 0.7588 0.0351 0.9891
O ×1 at 0.9657 0.5091 0.7404
O ×1 at 0.2768 0.0185 0.5464
Volume 63.3 Å³ per formula unit, formation energy −11.97 eV per formula unit

---

Hf3N2O3
Space group Cm (No. 8), 32 atoms in the conventional cell
Cell: a = 10.451 Å, b = 4.039 Å, c = 10.519 Å, β = 90.34 °
Hf ×2 at 0.6445 0.5000 0.5655
Hf ×2 at 0.6474 0.5000 0.9368
Hf ×2 at 0.6925 0.5000 0.2481
Hf ×2 at 0.8083 0.0000 0.7561
Hf ×2 at 0.8586 0.0000 0.0592
Hf ×2 at 0.8607 0.0000 0.4371
N ×2 at 0.7991 0.5000 0.4270
N ×2 at 0.8046 0.5000 0.0819
N ×2 at 0.7385 0.5000 0.7442
N ×2 at 0.7016 0.0000 0.9260
O ×2 at 0.5463 0.5000 0.1163
O ×2 at 0.5423 0.5000 0.3814
O ×2 at 0.9526 0.0000 0.6125
O ×2 at 0.9565 0.0000 0.8842
O ×2 at 0.6926 0.0000 0.5710
O ×2 at 0.7538 0.0000 0.2527
Volume 111.0 Å³ per formula unit, formation energy −23.50 eV per formula unit

---

Hf2N2O
Space group P1 (No. 1), 40 atoms in the conventional cell
Cell: a = 8.497 Å, b = 8.660 Å, c = 8.734 Å, α = 60.67 °, β = 61.54 °, γ = 76.34 °
Hf ×1 at 0.9980 0.5182 0.9660
Hf ×1 at 0.4653 0.5643 0.7187
Hf ×1 at 0.2431 0.2784 0.7457
Hf ×1 at 0.2320 0.2297 0.2276
Hf ×1 at 0.9695 0.0138 0.1973
Hf ×1 at 0.2291 0.7750 0.4831
Hf ×1 at 0.0069 0.4675 0.4909
Hf ×1 at 0.5522 0.9742 0.0522
Hf ×1 at 0.5134 0.0002 0.4704
Hf ×1 at 0.7103 0.2149 0.5818
Hf ×1 at 0.7287 0.2994 0.9379
Hf ×1 at 0.2572 0.7267 0.0411
Hf ×1 at 0.0164 0.9985 0.7831
Hf ×1 at 0.7144 0.7704 0.7590
Hf ×1 at 0.7813 0.7112 0.2670
Hf ×1 at 0.5285 0.4466 0.2668
N ×1 at 0.9965 0.2621 0.7506
N ×1 at 0.4876 0.2261 0.5389
N ×1 at 0.7291 0.4914 0.5390
N ×1 at 0.5244 0.2391 0.8730
N ×1 at 0.2212 0.0100 0.5261
N ×1 at 0.0109 0.7412 0.2900
N ×1 at 0.0934 0.2604 0.0452
N ×1 at 0.2705 0.4860 0.2947
N ×1 at 0.2661 0.5240 0.4564
N ×1 at 0.5067 0.7750 0.4099
N ×1 at 0.7662 0.9788 0.7941
N ×1 at 0.4607 0.7876 0.7478
N ×1 at 0.7754 0.0062 0.1040
N ×1 at 0.7734 0.9954 0.4655
N ×1 at 0.7384 0.5364 0.6841
N ×1 at 0.7435 0.4915 0.9999
O ×1 at 0.9880 0.7090 0.7018
O ×1 at 0.9873 0.2922 0.4003
O ×1 at 0.4956 0.7540 0.0502
O ×1 at 0.2653 0.4984 0.0087
O ×1 at 0.4961 0.2300 0.2104
O ×1 at 0.0111 0.7375 0.9918
O ×1 at 0.2621 0.9785 0.2158
O ×1 at 0.1839 0.0005 0.9134
Volume 61.6 Å³ per formula unit, formation energy −10.28 eV per formula unit

---

Hf3N2O3
Space group Cmc2_1 (No. 36), 32 atoms in the conventional cell
Cell: a = 3.940 Å, b = 10.612 Å, c = 10.681 Å
Hf ×4 at 0.0000 0.8633 0.0607
Hf ×4 at 0.0000 0.8639 0.4454
Hf ×4 at 0.0000 0.8147 0.7507
N ×4 at 0.0000 0.9528 0.6146
N ×4 at 0.5000 0.7942 0.4245
O ×4 at 0.0000 0.9556 0.8830
O ×4 at 0.5000 0.8080 0.0811
O ×4 at 0.5000 0.7443 0.7400
Volume 111.6 Å³ per formula unit, formation energy −22.90 eV per formula unit


# Relaxed crystal structure (±0.03 eV/atom)

### Hf2N2O
Space group Cm (No. 8), 30 atoms in the conventional cell
Cell: a = 13.546 Å, b = 3.260 Å, c = 8.163 Å, β = 100.05 °
Hf ×2 at 0.4686 0.5000 0.2002; neighbours 4 N at 2.06–2.11 Å, 2 O at 2.47 Å
Hf ×2 at 0.3605 0.0000 0.5246; neighbours 4 N at 2.15–2.36 Å, 3 O at 2.16–2.45 Å
Hf ×2 at 0.3057 0.0000 0.8672; neighbours 6 N at 2.08–2.39 Å, 1 O at 2.67 Å
Hf ×2 at 0.1932 0.5000 0.1306; neighbours 5 N at 2.12–2.29 Å, 2 O at 2.19–2.65 Å
Hf ×2 at 0.1358 0.5000 0.4802; neighbours 5 N at 2.12–2.38 Å, 2 O at 2.18–2.32 Å
Hf ×2 at 0.0356 0.0000 0.8131; neighbours 3 N at 2.04–3.01 Å, 4 O at 2.04–2.27 Å
N ×2 at 0.4643 0.0000 0.3524; neighbours 4 Hf at 2.06–2.38 Å
N ×2 at 0.3300 0.5000 0.0356; neighbours 4 Hf at 2.11–2.13 Å
N ×2 at 0.3785 0.5000 0.7098; neighbours 5 Hf at 2.15–2.39 Å
N ×2 at 0.2060 0.0000 0.6199; neighbours 5 Hf at 2.12–3.01 Å
N ×2 at 0.1253 0.0000 0.2729; neighbours 5 Hf at 2.10–2.34 Å
N ×2 at 0.1729 0.0000 0.9627; neighbours 4 Hf at 2.04–2.12 Å
O ×2 at 0.2857 0.5000 0.3788; neighbours 4 Hf at 2.16–2.32 Å
O ×2 at 0.0359 0.5000 0.6627; neighbours 4 Hf at 2.04–2.45 Å
O ×2 at 0.0021 0.5000 0.9892; neighbours 6 Hf at 2.27–2.67 Å
Volume 59.2 Å³ per formula unit, formation energy -2.311 eV/atom